Crystal structures (calculated, ±0.05 eV/atom)

### C3N4
Space group Cc (No. 9), 28 atoms in the conventional cell
Cell: a = 8.905 Å, b = 7.155 Å, c = 4.914 Å, β = 106.22 °
C ×4 at 0.4035 0.5501 0.1281; neighbours 3 N at 1.27–1.46 Å
C ×4 at 0.1450 0.0434 0.9719; neighbours 3 N at 1.26–1.48 Å
C ×4 at 0.3193 0.7274 0.4165; neighbours 3 N at 1.28–1.39 Å
N ×4 at 0.2718 0.8687 0.5633; neighbours 2 C at 1.26–1.38 Å
N ×4 at 0.0639 0.0153 0.6819; neighbours 3 C at 1.42–1.48 Å
N ×4 at 0.7881 0.0567 0.5253; neighbours 2 C at 1.27–1.39 Å
N ×4 at 0.3834 0.7315 0.2132; neighbours 2 C at 1.28–1.39 Å
Volume 75.2 Å³ per formula unit, formation energy 0.680 eV/atom

### CN
Space group Pbca (No. 61), 16 atoms in the conventional cell
Cell: a = 6.108 Å, b = 6.998 Å, c = 6.145 Å
C ×8 at 0.0925 0.9505 0.9678; neighbours 1 N at 1.16 Å, 1 C at 1.38 Å
N ×8 at 0.2476 0.8681 0.9141; neighbours 1 C at 1.16 Å
Volume 32.8 Å³ per formula unit, formation energy 0.714 eV/atom

### C3N
Space group P1 (No. 1), 16 atoms in the conventional cell
Cell: a = 4.180 Å, b = 5.764 Å, c = 6.192 Å, α = 89.85 °, β = 85.14 °, γ = 81.17 °
C ×1 at 0.6948 0.3278 0.1781; neighbours 1 N at 1.43 Å, 2 C at 1.43–1.49 Å
C ×1 at 0.8533 0.9132 0.7811; neighbours 2 C at 1.28–1.52 Å, 1 N at 1.37 Å
C ×1 at 0.1618 0.6237 0.4162; neighbours 2 C at 1.35–1.44 Å, 1 N at 1.44 Å
C ×1 at 0.2793 0.1318 0.7866; neighbours 1 N at 1.44 Å, 3 C at 1.49–1.55 Å
C ×1 at 0.2451 0.6414 0.1875; neighbours 2 C at 1.44–1.48 Å, 1 N at 1.44 Å
C ×1 at 0.5496 0.9583 0.6582; neighbours 1 N at 1.51 Å, 3 C at 1.52–1.57 Å
C ×1 at 0.3571 0.7831 0.3567; neighbours 2 C at 1.35–1.48 Å, 1 N at 1.37 Å
C ×1 at 0.1757 0.3775 0.7146; neighbours 2 C at 1.31–1.49 Å, 1 N at 1.43 Å
C ×1 at 0.8799 0.1120 0.0948; neighbours 2 C at 1.33–1.43 Å, 1 N at 1.38 Å
C ×1 at 0.7864 0.7252 0.6974; neighbours 2 C at 1.28–1.57 Å, 1 N at 1.43 Å
C ×1 at 0.6851 0.0912 0.2728; neighbours 2 C at 1.33–1.49 Å, 1 N at 1.38 Å
C ×1 at 0.3456 0.3607 0.8847; neighbours 2 C at 1.31–1.53 Å, 1 N at 1.37 Å
N ×1 at 0.5176 0.9603 0.4171; neighbours 3 C at 1.37–1.51 Å
N ×1 at 0.9648 0.5244 0.5844; neighbours 3 C at 1.43–1.44 Å
N ×1 at 0.4529 0.4613 0.0599; neighbours 3 C at 1.37–1.44 Å
N ×1 at 0.0510 0.0082 0.9100; neighbours 3 C at 1.37–1.44 Å
Volume 36.7 Å³ per formula unit, formation energy 1.386 eV/atom

### C3N4
Space group P1 (No. 1), 14 atoms in the conventional cell
Cell: a = 4.223 Å, b = 4.225 Å, c = 10.382 Å, α = 90.62 °, β = 91.84 °, γ = 117.49 °
C ×1 at 0.7912 0.0501 0.1556; neighbours 2 N at 1.16–1.34 Å
C ×1 at 0.2790 0.1731 0.3036; neighbours 3 N at 1.28–1.46 Å
C ×1 at 0.9192 0.5332 0.3034; neighbours 3 N at 1.28–1.46 Å
C ×1 at 0.1782 0.8715 0.8023; neighbours 3 N at 1.28–1.37 Å
C ×1 at 0.6090 0.3993 0.8612; neighbours 2 N at 1.18–1.23 Å
C ×1 at 0.1748 0.5578 0.6230; neighbours 2 N at 1.16–1.33 Å
N ×1 at 0.6166 0.8785 0.0678; neighbours 1 C at 1.16 Å
N ×1 at 0.0062 0.2619 0.2514; neighbours 3 C at 1.34–1.46 Å
N ×1 at 0.2242 0.8548 0.3233; neighbours 2 C at 1.28–1.38 Å
N ×1 at 0.2954 0.1811 0.8751; neighbours 2 C at 1.23–1.37 Å
N ×1 at 0.9199 0.5923 0.8623; neighbours 2 C at 1.18–1.36 Å
N ×1 at 0.0673 0.3134 0.5515; neighbours 1 C at 1.16 Å
N ×1 at 0.6016 0.4772 0.3236; neighbours 2 C at 1.28–1.38 Å
N ×1 at 0.3173 0.8557 0.6959; neighbours 2 C at 1.28–1.33 Å
Volume 82.1 Å³ per formula unit, formation energy 0.651 eV/atom

### C3N4
Space group P1 (No. 1), 7 atoms in the conventional cell
Cell: a = 4.071 Å, b = 4.182 Å, c = 4.666 Å, α = 101.13 °, β = 112.81 °, γ = 110.28 °
C ×1 at 0.4693 0.5080 0.9788; neighbours 3 N at 1.32–1.41 Å
C ×1 at 0.0314 0.0110 0.5115; neighbours 3 N at 1.32–1.44 Å
C ×1 at 0.5015 0.4806 0.5115; neighbours 3 N at 1.32–1.44 Å
N ×1 at 0.1277 0.1996 0.8180; neighbours 2 C at 1.32 Å
N ×1 at 0.2496 0.1189 0.3634; neighbours 2 C at 1.34 Å
N ×1 at 0.6737 0.6602 0.3335; neighbours 3 C at 1.41–1.44 Å
N ×1 at 0.6168 0.6867 0.8183; neighbours 2 C at 1.32 Å
Volume 63.6 Å³ per formula unit, formation energy 0.432 eV/atom

### CN2
Space group I-4m2 (No. 119), 6 atoms in the conventional cell
Cell: a = 2.448 Å, c = 5.948 Å
C ×2 at 0.0000 0.0000 0.5000; neighbours 4 N at 1.47 Å
N ×4 at 0.0000 0.5000 0.3625; neighbours 1 N at 1.34 Å, 2 C at 1.47 Å
Volume 17.8 Å³ per formula unit, formation energy 1.050 eV/atom